## Relaxed crystal structures (calculated, ±0.05 eV/atom)

### BaMgPrMn2O6
Space group Cm (No. 8), 22 atoms in the conventional cell
Cell: a = 19.144 Å, b = 4.051 Å, c = 3.697 Å, β = 97.11 °
Ba ×2 at 0.0559 0.5000 0.9987; neighbours 10 O at 2.74–3.10 Å
Pr ×2 at 0.2536 0.5000 0.0835; neighbours 9 O at 2.35–3.00 Å
Mg ×2 at 0.8751 0.5000 0.8393; neighbours 5 O at 1.96–2.18 Å
Mn ×2 at 0.9395 0.0000 0.4141; neighbours 5 O at 2.04–2.26 Å
Mn ×2 at 0.1593 0.0000 0.5628; neighbours 6 O at 1.85–2.17 Å
O ×2 at 0.2733 0.0000 0.6867; neighbours 1 Mg at 1.96 Å, 1 Mn at 2.17 Å, 4 Pr at 2.56–3.00 Å
O ×2 at 0.8768 0.0000 0.8925; neighbours 2 Mg at 2.03 Å, 2 Mn at 2.14–2.26 Å, 1 Pr at 2.54 Å
O ×2 at 0.9284 0.5000 0.3961; neighbours 2 Mg at 2.03–2.18 Å, 2 Mn at 2.04 Å, 2 Ba at 3.00–3.10 Å
O ×2 at 0.1679 0.0000 0.0703; neighbours 2 Mn at 1.85–1.86 Å, 2 Pr at 2.60 Å, 2 Ba at 2.94 Å
O ×2 at 0.0491 0.0000 0.4948; neighbours 2 Mn at 2.08 Å, 4 Ba at 2.74 Å
O ×2 at 0.1704 0.5000 0.5612; neighbours 2 Mn at 2.04 Å, 2 Pr at 2.35–2.52 Å, 2 Ba at 2.83–2.88 Å
Volume 142.2 Å³ per formula unit, formation energy -2.747 eV/atom

### DyPdPb
Space group P-62m (No. 189), 9 atoms in the conventional cell
Cell: a = 7.624 Å, c = 3.887 Å
Dy ×3 at 0.3984 0.3984 0.0000; neighbours 5 Pd at 3.04 Å, 6 Pb at 3.21–3.31 Å, 6 Dy at 3.89–4.04 Å
Pd ×2 at 0.6667 0.3333 0.5000; neighbours 3 Pb at 2.83 Å, 6 Dy at 3.04 Å
Pd ×1 at 0.0000 0.0000 0.0000; neighbours 6 Pb at 2.81 Å, 3 Dy at 3.04 Å
Pb ×3 at 0.7330 0.7330 0.5000; neighbours 4 Pd at 2.81 Å, 6 Dy at 3.21–3.31 Å, 2 Pb at 3.53 Å
Volume 65.2 Å³ per formula unit, formation energy -0.888 eV/atom

### Rb2H6TeSO10
Space group Pc (No. 7), 80 atoms in the conventional cell
Cell: a = 12.115 Å, b = 7.060 Å, c = 13.234 Å, β = 108.27 °
Rb ×2 at 0.6388 0.3282 0.3119; neighbours 9 O at 2.68–3.74 Å
Rb ×2 at 0.3715 0.9025 0.2002; neighbours 8 O at 2.75–3.74 Å
Rb ×2 at 0.1299 0.7400 0.3766; neighbours 8 O at 2.79–3.62 Å
Rb ×2 at 0.8611 0.3158 0.1061; neighbours 12 O at 2.80–3.66 Å
Te ×2 at 0.0398 0.2027 0.4808; neighbours 4 O at 1.90–2.07 Å
Te ×2 at 0.4928 0.2893 0.0091; neighbours 6 O at 1.81–2.12 Å
H ×2 at 0.0128 0.9199 0.1431; neighbours 1 O at 0.99 Å
H ×2 at 0.9420 0.4802 0.3840; neighbours 1 O at 0.98 Å
H ×2 at 0.8494 0.0604 0.4017; neighbours 1 O at 0.98 Å
H ×2 at 0.2268 0.6298 0.0738; neighbours 1 O at 0.97 Å
H ×2 at 0.3991 0.4749 0.8484; neighbours 1 O at 0.97 Å
H ×2 at 0.6018 0.9624 0.6298; neighbours 1 O at 0.97 Å
H ×2 at 0.6846 0.6059 0.0585; neighbours 1 O at 0.98 Å
H ×2 at 0.3431 0.0775 0.4547; neighbours 1 O at 0.98 Å
H ×2 at 0.3764 0.2879 0.4592; neighbours 1 O at 0.97 Å
H ×2 at 0.7890 0.7463 0.0758; neighbours 1 O at 0.96 Å
H ×2 at 0.1347 0.4933 0.1669; neighbours 1 O at 1.00 Å
H ×2 at 0.8312 0.0154 0.2620; neighbours 1 O at 0.98 Å
S ×2 at 0.7795 0.7341 0.2943; neighbours 3 O at 1.49–1.68 Å
S ×2 at 0.1641 0.1914 0.2091; neighbours 3 O at 1.49–1.64 Å
O ×2 at 0.8566 0.5969 0.2637; neighbours 1 S at 1.49 Å, 3 Rb at 2.89–3.47 Å
O ×2 at 0.0789 0.0765 0.2451; neighbours 1 S at 1.50 Å, 2 Rb at 2.90–3.19 Å
O ×2 at 0.4063 0.4462 0.1761; neighbours 1 O at 1.32 Å, 2 Rb at 2.95–3.28 Å
O ×2 at 0.5845 0.9463 0.3709; neighbours 1 O at 1.31 Å, 2 Rb at 2.86–2.94 Å
O ×2 at 0.1082 0.4021 0.2123; neighbours 1 H at 1.00 Å, 1 S at 1.64 Å, 2 Rb at 2.95–3.18 Å
O ×2 at 0.7782 0.9222 0.2162; neighbours 1 H at 0.98 Å, 1 S at 1.68 Å, 2 Rb at 3.43–3.74 Å
O ×2 at 0.7354 0.6672 0.0238; neighbours 2 H at 0.96 Å, 2 Rb at 2.68–2.94 Å
O ×2 at 0.3225 0.2018 0.4760; neighbours 2 H at 0.97 Å, 1 Rb at 2.93 Å
O ×2 at 0.9657 0.8367 0.0857; neighbours 1 H at 0.99 Å, 1 Te at 1.90 Å, 1 Rb at 3.65 Å
O ×2 at 0.0082 0.4631 0.4490; neighbours 1 H at 0.98 Å, 1 Te at 1.90 Å, 2 Rb at 2.79–3.50 Å
O ×2 at 0.8785 0.1743 0.3762; neighbours 1 H at 0.98 Å, 1 Te at 2.02 Å, 2 Rb at 2.96–3.65 Å
O ×2 at 0.1694 0.6767 0.1047; neighbours 1 H at 0.97 Å, 1 Te at 2.07 Å, 1 Rb at 2.86 Å
O ×2 at 0.8435 0.1896 0.9013; neighbours 1 S at 1.49 Å, 2 Rb at 2.80–3.62 Å
O ×2 at 0.1437 0.8464 0.5940; neighbours 1 S at 1.49 Å, 3 Rb at 2.93–3.66 Å
O ×2 at 0.6119 0.4201 0.0995; neighbours 1 Te at 1.81 Å, 2 Rb at 2.80–3.08 Å
O ×2 at 0.3703 0.8327 0.4152; neighbours 1 Te at 1.83 Å, 2 Rb at 2.87–2.89 Å
O ×2 at 0.6196 0.8243 0.4491; neighbours 1 O at 1.31 Å, 1 Te at 2.10 Å, 2 Rb at 3.17–3.74 Å
O ×2 at 0.3673 0.4002 0.0746; neighbours 1 O at 1.32 Å, 1 Te at 2.12 Å, 1 Rb at 3.38 Å
O ×2 at 0.5208 0.0764 0.1099; neighbours 1 H at 0.97 Å, 1 Te at 1.97 Å, 2 Rb at 2.75–3.15 Å
O ×2 at 0.4632 0.4913 0.4104; neighbours 1 H at 0.97 Å, 1 Te at 1.98 Å, 1 Rb at 3.05 Å
Volume 268.7 Å³ per formula unit, formation energy -1.176 eV/atom

### NaW3O9
Space group P-3m1 (No. 164), 13 atoms in the conventional cell
Cell: a = 5.385 Å, c = 6.599 Å
Na ×1 at 0.0000 0.0000 0.5000; neighbours 12 O at 2.67–2.69 Å
W ×1 at 0.0000 0.0000 0.0000; neighbours 6 O at 1.90 Å
W ×2 at 0.6667 0.3333 0.3299; neighbours 6 O at 1.89–1.92 Å
O ×6 at 0.8350 0.1650 0.1698; neighbours 2 W at 1.89 Å, 1 Na at 2.67 Å
O ×3 at 0.5000 0.5000 0.5000; neighbours 2 W at 1.92 Å, 2 Na at 2.69 Å
Volume 165.7 Å³ per formula unit, formation energy -2.224 eV/atom

* * *

### Si2SbO6
Space group P1 (No. 1), 18 atoms in the conventional cell
Cell: a = 5.345 Å, b = 6.572 Å, c = 6.704 Å, α = 88.44 °, β = 76.82 °, γ = 73.84 °
Si ×1 at 0.2643 0.7882 0.6030; neighbours 4 O at 1.59–1.64 Å
Si ×1 at 0.2323 0.3720 0.2445; neighbours 4 O at 1.59–1.65 Å
Si ×1 at 0.7895 0.6227 0.7695; neighbours 4 O at 1.61–1.64 Å
Si ×1 at 0.7419 0.2139 0.3910; neighbours 4 O at 1.61–1.68 Å
Sb ×1 at 0.2337 0.8358 0.1122; neighbours 3 O at 1.94–2.12 Å
Sb ×1 at 0.7412 0.1179 0.8813; neighbours 6 O at 1.94–2.18 Å
O ×1 at 0.0792 0.6247 0.6319; neighbours 2 Si at 1.61–1.63 Å
O ×1 at 0.4771 0.3797 0.3471; neighbours 2 Si at 1.61 Å
O ×1 at 0.9958 0.2973 0.3970; neighbours 2 Si at 1.61 Å
O ×1 at 0.5528 0.6663 0.6464; neighbours 2 Si at 1.61 Å
O ×1 at 0.3012 0.8775 0.3778; neighbours 1 Si at 1.59 Å, 1 Sb at 1.94 Å
O ×1 at 0.0783 0.6019 0.1871; neighbours 1 Si at 1.59 Å, 1 Sb at 1.95 Å
O ×1 at 0.6619 0.1133 0.6115; neighbours 1 Si at 1.62 Å, 1 Sb at 1.95 Å
O ×1 at 0.7859 0.4027 0.8878; neighbours 1 Si at 1.63 Å, 1 Sb at 1.95 Å
O ×1 at 0.7212 0.8252 0.9289; neighbours 1 Si at 1.64 Å, 1 Sb at 1.97 Å
O ×1 at 0.8510 0.0590 0.1764; neighbours 1 Si at 1.68 Å, 2 Sb at 2.12–2.18 Å
O ×1 at 0.1191 0.9933 0.7644; neighbours 1 Si at 1.64 Å, 1 Sb at 1.94 Å
O ×1 at 0.3739 0.2088 0.0424; neighbours 1 Si at 1.65 Å, 1 Sb at 1.95 Å
Volume 110.0 Å³ per formula unit, formation energy -2.507 eV/atom

### NdPdIn2
Space group I4mm (No. 107), 80 atoms in the conventional cell
Cell: a = 13.825 Å, c = 9.152 Å
Nd ×8 at 0.5000 0.2186 0.1124; neighbours 5 Pd at 3.10–3.91 Å, 9 In at 3.15–3.44 Å, 3 Nd at 3.95–4.11 Å
Nd ×8 at 0.2967 0.7033 0.6251; neighbours 4 Pd at 3.05–3.20 Å, 10 In at 3.19–3.75 Å, 5 Nd at 4.11–4.93 Å
Nd ×2 at 0.0000 0.0000 0.5394; neighbours 4 Pd at 3.22 Å, 8 In at 3.29–3.42 Å, 6 Nd at 3.95–4.87 Å
Nd ×2 at 0.0000 0.0000 0.0070; neighbours 4 Pd at 3.02 Å, 8 In at 3.35–3.39 Å, 6 Nd at 4.12–4.87 Å
In ×16 at 0.3523 0.8590 0.8736; neighbours 3 Pd at 2.82–2.87 Å, 4 In at 3.01–3.47 Å, 4 Nd at 3.18–3.24 Å
In ×8 at 0.5000 0.1172 0.6348; neighbours 3 Pd at 2.73–2.81 Å, 6 In at 3.01–3.28 Å, 4 Nd at 3.44–3.75 Å
In ×8 at 0.1341 0.8659 0.7787; neighbours 3 Pd at 2.80–2.93 Å, 2 In at 3.14 Å, 6 Nd at 3.15–3.48 Å
In ×8 at 0.5000 0.3343 0.7807; neighbours 3 Pd at 2.78–2.92 Å, 5 Nd at 3.19–3.43 Å, 5 In at 3.24–3.47 Å
Pd ×4 at 0.5000 0.0000 0.8838; neighbours 8 In at 2.80–2.82 Å, 4 Nd at 3.68–3.91 Å
Pd ×8 at 0.3394 0.6606 0.9630; neighbours 5 In at 2.78–2.93 Å, 5 Nd at 3.05–3.22 Å
Pd ×8 at 0.5000 0.2828 0.4713; neighbours 6 In at 2.73–2.92 Å, 4 Nd at 3.02–3.40 Å
Volume 87.5 Å³ per formula unit, formation energy -0.814 eV/atom

### Pr7C3I10
Space group P-1 (No. 2), 40 atoms in the conventional cell
Cell: a = 9.530 Å, b = 11.488 Å, c = 13.686 Å, α = 79.57 °, β = 71.44 °, γ = 66.11 °
Pr ×2 at 0.6221 0.0775 0.3598; neighbours 1 C at 2.29 Å, 5 I at 3.14–3.32 Å
Pr ×2 at 0.8688 0.7222 0.4144; neighbours 2 C at 2.58 Å, 5 I at 3.10–3.38 Å
Pr ×2 at 0.9575 0.5771 0.1627; neighbours 1 C at 2.28 Å, 5 I at 3.12–3.34 Å
Pr ×2 at 0.0505 0.8852 0.1748; neighbours 4 C at 2.69–2.71 Å, 4 I at 3.25–3.32 Å
Pr ×2 at 0.2535 0.0488 0.9208; neighbours 4 C at 2.65–2.71 Å, 4 I at 3.24–3.36 Å
Pr ×2 at 0.5407 0.7933 0.3079; neighbours 2 C at 2.58 Å, 5 I at 3.13–3.36 Å
Pr ×2 at 0.1681 0.7521 0.9001; neighbours 1 C at 2.27 Å, 5 I at 3.14–3.37 Å
C ×2 at 0.1665 0.2275 0.7698; neighbours 1 C at 1.42 Å, 5 Pr at 2.28–2.71 Å
C ×2 at 0.2457 0.1095 0.7225; neighbours 1 C at 1.42 Å, 5 Pr at 2.29–2.70 Å
C ×2 at 0.9609 0.0590 0.0233; neighbours 1 C at 1.41 Å, 5 Pr at 2.27–2.70 Å
I ×2 at 0.0655 0.8655 0.6945; neighbours 3 Pr at 3.14–3.26 Å
I ×2 at 0.6051 0.0778 0.8789; neighbours 4 Pr at 3.14–3.36 Å
I ×2 at 0.4967 0.2242 0.1692; neighbours 3 Pr at 3.14–3.24 Å
I ×2 at 0.2900 0.6045 0.0931; neighbours 3 Pr at 3.14–3.25 Å
I ×2 at 0.9538 0.5710 0.6369; neighbours 3 Pr at 3.12–3.38 Å
I ×2 at 0.5656 0.6497 0.5230; neighbours 3 Pr at 3.13–3.32 Å
I ×2 at 0.1517 0.3042 0.0431; neighbours 4 Pr at 3.19–3.34 Å
I ×2 at 0.7167 0.9528 0.5702; neighbours 4 Pr at 3.20–3.27 Å
I ×2 at 0.6443 0.5201 0.2247; neighbours 3 Pr at 3.13–3.37 Å
I ×2 at 0.8081 0.2486 0.6231; neighbours 3 Pr at 3.10–3.36 Å
Volume 648.2 Å³ per formula unit, formation energy -1.371 eV/atom